## Relaxed crystal structures (calculated, from a machine-learned potential, ±0.7 kcal/mol per atom)

La2Mo6TeO42
Space group P-1 (No. 2), 51 atoms in the conventional cell
Cell: a = 7.337 Å, b = 10.212 Å, c = 10.739 Å, α = 96.42 °, β = 103.22 °, γ = 94.98 °
La ×2 at 0.3619 0.2399 0.6848; neighbours 9 O at 2.35–3.40 Å
Te ×1 at 0.0000 0.5000 0.5000; neighbours 6 O at 1.90–1.93 Å
Mo ×2 at 0.9239 0.7883 0.6281; neighbours 6 O at 1.68–2.42 Å
Mo ×2 at 0.7794 0.5276 0.7350; neighbours 6 O at 1.69–2.34 Å
Mo ×2 at 0.1358 0.7600 0.3868; neighbours 6 O at 1.74–2.33 Å
O ×2 at 0.0318 0.6055 0.6652; neighbours 1 Te at 1.92 Å, 2 Mo at 2.13–2.27 Å
O ×2 at 0.7782 0.4145 0.5332; neighbours 1 Te at 1.90 Å, 2 Mo at 2.14–2.34 Å
O ×2 at 0.1262 0.3586 0.5732; neighbours 1 Te at 1.93 Å, 2 Mo at 2.33–2.42 Å, 1 La at 2.37 Å
O ×2 at 0.7101 0.6690 0.6443; neighbours 2 Mo at 1.87–1.95 Å
O ×2 at 0.0832 0.6251 0.2438; neighbours 2 Mo at 1.89–1.94 Å
O ×2 at 0.1409 0.8206 0.5612; neighbours 2 Mo at 1.90 Å
O ×2 at 0.9898 0.8783 0.7755; neighbours 1 Mo at 1.68 Å
O ×2 at 0.7724 0.8772 0.5247; neighbours 1 Mo at 1.77 Å, 1 La at 2.38 Å
O ×2 at 0.5570 0.4431 0.7324; neighbours 1 Mo at 1.77 Å, 1 La at 2.35 Å
O ×2 at 0.8660 0.6087 0.8857; neighbours 1 Mo at 1.69 Å
O ×2 at 0.3565 0.8282 0.3735; neighbours 1 Mo at 1.75 Å, 1 La at 2.43 Å
O ×2 at 0.9615 0.8528 0.3157; neighbours 1 Mo at 1.74 Å, 1 La at 2.48 Å
O ×2 at 0.4384 0.9802 0.7503; neighbours 1 O at 1.21 Å, 1 La at 2.89 Å
O ×2 at 0.7292 0.4696 0.0836; neighbours 1 O at 1.20 Å
O ×2 at 0.2781 0.1326 0.9154; neighbours 1 O at 1.28 Å, 1 La at 2.98 Å
O ×2 at 0.4809 0.0944 0.3073; neighbours 1 O at 1.21 Å
O ×2 at 0.2965 0.4160 0.8965; neighbours 1 O at 1.20 Å, 1 La at 2.89 Å
O ×2 at 0.7279 0.1967 0.9291; neighbours 1 O at 1.21 Å, 1 La at 3.40 Å
O ×2 at 0.6679 0.8383 0.9621; neighbours 2 O at 1.25–1.28 Å
O ×2 at 0.1431 0.8674 0.0772; neighbours 1 O at 1.21 Å
O ×2 at 0.5365 0.7462 0.9182; neighbours 1 O at 1.25 Å
Volume 773.1 Å³ per formula unit, formation energy -1541 kcal/mol

La2MoTe3O12
Space group Pnma (No. 62), 72 atoms in the conventional cell
Cell: a = 7.276 Å, b = 11.680 Å, c = 13.546 Å
La ×8 at 0.4069 0.9155 0.8700; neighbours 9 O at 2.44–2.81 Å
Te ×8 at 0.3457 0.4552 0.6223; neighbours 3 O at 1.85–1.89 Å
Te ×4 at 0.5354 0.2500 0.3815; neighbours 4 O at 1.86–2.17 Å
Mo ×4 at 0.3558 0.2500 0.9043; neighbours 4 O at 1.74–1.80 Å
O ×8 at 0.1766 0.9988 0.5280; neighbours 1 Te at 1.85 Å, 2 La at 2.44–2.59 Å
O ×4 at 0.0551 0.7500 0.5279; neighbours 1 Mo at 1.80 Å, 2 La at 2.61 Å
O ×8 at 0.2255 0.9602 0.7193; neighbours 1 Te at 1.86 Å, 2 La at 2.49–2.67 Å
O ×4 at 0.2119 0.7500 0.9154; neighbours 1 Te at 1.86 Å, 2 La at 2.48 Å
O ×8 at 0.9297 0.3726 0.6614; neighbours 1 Mo at 1.77 Å, 1 La at 2.52 Å
O ×4 at 0.6173 0.2500 0.5852; neighbours 1 Mo at 1.74 Å
O ×8 at 0.4740 0.4309 0.3996; neighbours 2 Te at 1.89–2.17 Å, 1 La at 2.81 Å
O ×4 at 0.4866 0.7500 0.7555; neighbours 1 Te at 1.86 Å, 2 La at 2.55 Å
Volume 287.8 Å³ per formula unit, formation energy -913 kcal/mol

ZnLa2MoO6
Space group P-1 (No. 2), 10 atoms in the conventional cell
Cell: a = 5.551 Å, b = 5.591 Å, c = 5.601 Å, α = 61.42 °, β = 60.54 °, γ = 61.55 °
La ×2 at 0.2518 0.2635 0.2380; neighbours 12 O at 2.38–3.33 Å
Zn ×1 at 0.5000 0.5000 0.5000; neighbours 6 O at 2.05–2.13 Å
Mo ×1 at 0.0000 0.0000 0.0000; neighbours 6 O at 1.99–2.06 Å
O ×2 at 0.8205 0.6884 0.1971; neighbours 1 Mo at 1.99 Å, 1 Zn at 2.06 Å, 4 La at 2.46–3.27 Å
O ×2 at 0.6887 0.2992 0.8117; neighbours 1 Zn at 2.05 Å, 1 Mo at 2.06 Å, 4 La at 2.44–3.21 Å
O ×2 at 0.2468 0.8536 0.6617; neighbours 1 Mo at 2.00 Å, 1 Zn at 2.13 Å, 4 La at 2.38–3.33 Å
Volume 126.1 Å³ per formula unit, formation energy -654 kcal/mol

LaMo6S8
Space group R-3 (No. 148), 45 atoms in the conventional cell
Cell: a = 9.071 Å, c = 11.539 Å
La ×3 at 0.0000 0.0000 0.0000; neighbours 8 S at 2.82–3.02 Å
Mo ×18 at 0.3502 0.8432 0.0706; neighbours 5 S at 2.39–2.59 Å, 4 Mo at 2.65–2.69 Å
S ×6 at 0.3333 0.6667 0.9115; neighbours 3 Mo at 2.39 Å, 1 La at 2.82 Å
S ×18 at 0.0409 0.7076 0.0839; neighbours 4 Mo at 2.44–2.59 Å, 1 La at 3.02 Å
Volume 274.1 Å³ per formula unit, formation energy -371 kcal/mol
Same arrangement of atoms: NbMo6S8, CaMo6S8, SmMo6Se8, PbMo6Se8